Crystal structures (calculated, ±0.03 eV per atom)

LiCoBO3
Space group P-6 (No. 174), 18 atoms in the conventional cell
Cell: a = 8.020 Å, c = 3.044 Å
Li ×3; neighbours 4 O at 1.93–1.97 Å
Co ×3; neighbours 5 O at 2.00–2.08 Å
B ×1; neighbours 3 O at 1.37 Å
B ×1; neighbours 3 O at 1.38 Å
B ×1; neighbours 3 O at 1.38 Å
O ×3; neighbours 1 B at 1.38 Å, 2 Li at 1.93 Å, 1 Co at 2.00 Å
O ×3; neighbours 1 B at 1.37 Å, 1 Li at 1.97 Å, 2 Co at 2.07 Å
O ×3; neighbours 1 B at 1.38 Å, 1 Li at 1.94 Å, 2 Co at 2.08 Å
Volume 56.5 Å³ per formula unit, formation energy -13.10 eV per formula unit

Li2CoBO4
Space group Pnma (No. 62), 32 atoms in the conventional cell
Cell: a = 10.483 Å, b = 5.724 Å, c = 4.705 Å
Li ×8; neighbours 4 O at 1.88–1.98 Å
Co ×4; neighbours 4 O at 1.84–1.88 Å
B ×4; neighbours 4 O at 1.47–1.49 Å
O ×8; neighbours 1 B at 1.49 Å, 1 Co at 1.87 Å, 2 Li at 1.92–1.98 Å
O ×4; neighbours 1 B at 1.47 Å, 1 Co at 1.84 Å, 2 Li at 1.88 Å
O ×4; neighbours 1 B at 1.49 Å, 1 Co at 1.88 Å, 2 Li at 1.92 Å
Volume 70.6 Å³ per formula unit, formation energy -16.71 eV per formula unit

Li3CoB2O6
Space group P2_1/c (No. 14), 48 atoms in the conventional cell
Cell: a = 5.077 Å, b = 8.791 Å, c = 10.732 Å, β = 117.23 °
Li ×4; neighbours 4 O at 1.89–2.03 Å
Li ×4; neighbours 5 O at 1.95–2.22 Å
Li ×4; neighbours 4 O at 1.92–2.11 Å
Co ×4; neighbours 5 O at 1.82–2.06 Å
B ×4; neighbours 3 O at 1.36–1.39 Å
B ×4; neighbours 3 O at 1.37–1.40 Å
O ×4; neighbours 1 B at 1.38 Å, 2 Li at 1.95 Å, 1 Co at 2.02 Å
O ×4; neighbours 1 B at 1.39 Å, 1 Co at 1.90 Å, 2 Li at 1.94–2.09 Å
O ×4; neighbours 1 B at 1.36 Å, 4 Li at 1.92–2.11 Å
O ×4; neighbours 1 B at 1.40 Å, 1 Co at 1.82 Å, 1 Li at 1.89 Å
O ×4; neighbours 1 B at 1.37 Å, 2 Li at 1.92–1.97 Å, 1 Co at 2.06 Å
O ×4; neighbours 1 B at 1.39 Å, 2 Li at 1.91–2.22 Å, 1 Co at 1.92 Å
Volume 106.5 Å³ per formula unit, formation energy -27.43 eV per formula unit

---

Crystal structure (±0.7 kcal/mol per atom)

### Li3CoB2O6
Space group P-1 (No. 2), 24 atoms in the conventional cell
Cell: a = 4.946 Å, b = 6.181 Å, c = 7.843 Å, α = 74.84 °, β = 89.21 °, γ = 89.29 °
Li ×2 at 0.1765 0.9021 0.9247; neighbours 4 O at 1.91–2.03 Å
Li ×2 at 0.3220 0.0378 0.2605; neighbours 4 O at 1.90–2.11 Å
Li ×2 at 0.3370 0.7432 0.6044; neighbours 4 O at 1.89–1.96 Å
Co ×2 at 0.1472 0.5524 0.2665; neighbours 4 O at 1.81–1.91 Å
B ×2 at 0.1593 0.1692 0.5723; neighbours 3 O at 1.34–1.41 Å
B ×2 at 0.3355 0.3239 0.9093; neighbours 3 O at 1.34–1.40 Å
O ×2 at 0.1099 0.7744 0.3960; neighbours 1 B at 1.41 Å, 1 Co at 1.91 Å, 2 Li at 1.96–2.00 Å
O ×2 at 0.2126 0.4851 0.7739; neighbours 1 B at 1.39 Å, 1 Co at 1.84 Å, 1 Li at 1.89 Å
O ×2 at 0.1967 0.1693 0.0286; neighbours 1 B at 1.34 Å, 3 Li at 1.90–2.03 Å
O ×2 at 0.2701 0.2769 0.4072; neighbours 1 B at 1.40 Å, 1 Co at 1.87 Å, 2 Li at 1.95–2.11 Å
O ×2 at 0.2989 0.0092 0.6859; neighbours 1 B at 1.34 Å, 3 Li at 1.91–1.93 Å
O ×2 at 0.3820 0.6749 0.0895; neighbours 1 B at 1.40 Å, 1 Co at 1.81 Å, 1 Li at 1.93 Å
Volume 115.7 Å³ per formula unit, formation energy -629 kcal/mol